Crystal structures (computed, machine-learned potential, ±0.7 kcal/mol per atom)

Sr2V3O9
Space group Cc (No. 9), 56 atoms in the conventional cell
Cell: a = 7.525 Å, b = 16.172 Å, c = 6.934 Å, β = 119.80 °
Sr ×4 at 0.9982 0.8730 0.7505; neighbours 10 O at 2.51–3.36 Å
Sr ×4 at 0.5018 0.9517 0.7517; neighbours 11 O at 2.56–3.32 Å
V ×4 at 0.5006 0.5787 0.7510; neighbours 4 O at 1.67–1.76 Å
V ×4 at 0.9998 0.6599 0.7493; neighbours 4 O at 1.69–1.73 Å
V ×4 at 0.2837 0.7553 0.5336; neighbours 6 O at 1.64–2.19 Å
O ×4 at 0.6641 0.5187 0.7191; neighbours 1 V at 1.67 Å, 4 Sr at 2.67–3.34 Å
O ×4 at 0.3375 0.5175 0.7810; neighbours 1 V at 1.67 Å, 4 Sr at 2.65–3.36 Å
O ×4 at 0.8863 0.5980 0.5226; neighbours 1 V at 1.69 Å, 3 Sr at 2.56–2.74 Å
O ×4 at 0.1128 0.5966 0.9734; neighbours 1 V at 1.69 Å, 3 Sr at 2.58–2.70 Å
O ×4 at 0.1704 0.7254 0.7276; neighbours 2 V at 1.73–1.98 Å, 1 Sr at 2.76 Å
O ×4 at 0.8299 0.7237 0.7770; neighbours 2 V at 1.73–2.00 Å, 1 Sr at 2.77 Å
O ×4 at 0.5006 0.7875 0.7433; neighbours 2 V at 1.64–2.19 Å, 1 Sr at 2.66 Å
O ×4 at 0.3571 0.6395 0.5114; neighbours 2 V at 1.76–1.98 Å, 2 Sr at 2.52–2.79 Å
O ×4 at 0.6417 0.6384 0.9925; neighbours 2 V at 1.76–1.97 Å, 2 Sr at 2.51–2.80 Å
Volume 183.1 Å³ per formula unit, formation energy -926 kcal/mol

SrV6O15
Space group P2_1 (No. 4), 88 atoms in the conventional cell
Cell: a = 10.186 Å, b = 7.262 Å, c = 15.205 Å, β = 108.86 °
Sr ×2 at 0.4061 0.3763 0.0059; neighbours 8 O at 2.48–3.38 Å
Sr ×2 at 0.5929 0.6240 0.4938; neighbours 8 O at 2.49–3.38 Å
V ×2 at 0.4162 0.8793 0.2890; neighbours 6 O at 1.64–2.74 Å
V ×2 at 0.5818 0.1205 0.2097; neighbours 5 O at 1.64–1.95 Å
V ×2 at 0.4101 0.3709 0.2821; neighbours 6 O at 1.64–2.47 Å
V ×2 at 0.5905 0.6290 0.2181; neighbours 6 O at 1.64–2.46 Å
V ×2 at 0.1179 0.8733 0.1224; neighbours 6 O at 1.59–2.25 Å
V ×2 at 0.8788 0.1261 0.3729; neighbours 6 O at 1.59–2.23 Å
V ×2 at 0.1083 0.3764 0.1147; neighbours 6 O at 1.65–2.21 Å
V ×2 at 0.8920 0.6243 0.3868; neighbours 6 O at 1.65–2.23 Å
V ×2 at 0.1024 0.8758 0.3331; neighbours 6 O at 1.61–2.25 Å
V ×2 at 0.8996 0.1242 0.1665; neighbours 6 O at 1.60–2.25 Å
V ×2 at 0.1061 0.3746 0.3356; neighbours 6 O at 1.61–2.38 Å
V ×2 at 0.8938 0.6254 0.1643; neighbours 6 O at 1.61–2.39 Å
O ×2 at 0.4693 0.8940 0.4028; neighbours 1 V at 1.64 Å, 2 Sr at 2.49–2.51 Å
O ×2 at 0.5295 0.1064 0.0960; neighbours 1 V at 1.64 Å, 2 Sr at 2.49–2.51 Å
O ×2 at 0.4696 0.3544 0.3960; neighbours 1 V at 1.64 Å, 2 Sr at 2.53–2.59 Å
O ×2 at 0.5308 0.6448 0.1043; neighbours 1 V at 1.64 Å, 2 Sr at 2.53–2.60 Å
O ×2 at 0.4293 0.8722 0.7619; neighbours 3 V at 1.89–1.96 Å, 1 Sr at 3.38 Å
O ×2 at 0.5704 0.1274 0.7380; neighbours 3 V at 1.89–1.96 Å, 1 Sr at 3.38 Å
O ×2 at 0.4154 0.3788 0.7452; neighbours 3 V at 1.88–1.95 Å
O ×2 at 0.5857 0.6214 0.7557; neighbours 3 V at 1.88–1.94 Å
O ×2 at 0.2634 0.8690 0.1044; neighbours 2 V at 1.59–2.74 Å
O ×2 at 0.7373 0.1296 0.3958; neighbours 1 V at 1.59 Å
O ×2 at 0.2705 0.3813 0.1155; neighbours 2 V at 1.65–2.47 Å, 1 Sr at 2.48 Å
O ×2 at 0.2156 0.3789 0.2664; neighbours 3 V at 1.76–2.21 Å
O ×2 at 0.2714 0.1196 0.6158; neighbours 2 V at 1.65–2.46 Å, 1 Sr at 2.49 Å
O ×2 at 0.2170 0.8716 0.2632; neighbours 3 V at 1.81–2.05 Å
O ×2 at 0.7820 0.1276 0.2367; neighbours 3 V at 1.85–1.98 Å
O ×2 at 0.0126 0.1249 0.5008; neighbours 2 V at 1.67–1.98 Å
O ×2 at 0.9907 0.8753 0.9996; neighbours 2 V at 1.70–1.90 Å
O ×2 at 0.0502 0.1255 0.3118; neighbours 4 V at 1.89–2.25 Å
O ×2 at 0.9492 0.8751 0.1879; neighbours 4 V at 1.88–2.25 Å
O ×2 at 0.0482 0.6249 0.3208; neighbours 4 V at 1.90–2.39 Å
O ×2 at 0.9502 0.3748 0.1809; neighbours 4 V at 1.88–2.38 Å
O ×2 at 0.0756 0.1229 0.1341; neighbours 3 V at 1.88–2.01 Å
O ×2 at 0.9239 0.8801 0.3663; neighbours 3 V at 1.86–2.04 Å
O ×2 at 0.0734 0.6272 0.1340; neighbours 3 V at 1.87–2.03 Å
O ×2 at 0.9257 0.3700 0.3666; neighbours 3 V at 1.85–2.04 Å
O ×2 at 0.2167 0.1364 0.9384; neighbours 1 V at 1.61 Å, 1 Sr at 2.55 Å
O ×2 at 0.7835 0.8630 0.5616; neighbours 1 V at 1.61 Å, 1 Sr at 2.56 Å
O ×2 at 0.2145 0.6138 0.9349; neighbours 1 V at 1.60 Å, 1 Sr at 2.57 Å
O ×2 at 0.7851 0.3871 0.5649; neighbours 1 V at 1.61 Å, 1 Sr at 2.57 Å
O ×2 at 0.2161 0.1221 0.7663; neighbours 3 V at 1.77–2.23 Å
Volume 266.1 Å³ per formula unit, formation energy -1290 kcal/mol

Sr2VO4
Space group Pna2_1 (No. 33), 56 atoms in the conventional cell
Cell: a = 12.787 Å, b = 6.553 Å, c = 11.072 Å
Sr ×4 at 0.5985 0.8800 0.0789; neighbours 6 O at 2.37–2.81 Å
Sr ×4 at 0.7415 0.8501 0.5509; neighbours 8 O at 2.44–3.34 Å
Sr ×4 at 0.8647 0.8990 0.8687; neighbours 6 O at 2.38–3.08 Å
Sr ×4 at 0.9029 0.7851 0.3003; neighbours 6 O at 2.37–2.65 Å
V ×4 at 0.4895 0.2989 0.1286; neighbours 5 O at 1.78–2.03 Å, 1 V at 2.58 Å
V ×4 at 0.8623 0.2835 0.3033; neighbours 4 O at 1.80–2.02 Å, 1 V at 2.58 Å
O ×4 at 0.5513 0.5673 0.1813; neighbours 1 O at 1.52 Å, 1 V at 2.01 Å, 4 Sr at 2.42–3.34 Å
O ×4 at 0.8175 0.1000 0.4126; neighbours 1 V at 1.80 Å, 4 Sr at 2.44–3.08 Å
O ×4 at 0.6173 0.2039 0.1717; neighbours 1 V at 1.81 Å, 3 Sr at 2.37–2.54 Å
O ×4 at 0.8326 0.1060 0.6958; neighbours 1 O at 1.52 Å, 3 Sr at 2.38–2.60 Å
O ×4 at 0.8585 0.0819 0.1775; neighbours 2 V at 1.92 Å, 2 Sr at 2.44–2.59 Å
O ×4 at 0.8165 0.5139 0.3999; neighbours 1 V at 1.94 Å, 4 Sr at 2.37–2.93 Å
O ×4 at 0.4170 0.0332 0.1714; neighbours 2 V at 2.02 Å, 3 Sr at 2.53–2.73 Å
O ×4 at 0.4584 0.2949 0.9722; neighbours 1 V at 1.78 Å, 3 Sr at 2.60–2.86 Å
Volume 116.0 Å³ per formula unit, formation energy -404 kcal/mol

Sr16V8O31
Space group P1 (No. 1), 55 atoms in the conventional cell
Cell: a = 6.822 Å, b = 10.847 Å, c = 11.571 Å, α = 62.52 °, β = 77.46 °, γ = 89.81 °
Sr ×1 at 0.5946 0.5319 0.1948; neighbours 9 O at 2.60–2.95 Å
Sr ×1 at 0.8338 0.3961 0.9553; neighbours 9 O at 2.44–3.03 Å
Sr ×1 at 0.4038 0.4662 0.8076; neighbours 9 O at 2.58–2.95 Å
Sr ×1 at 0.0871 0.2613 0.7070; neighbours 8 O at 2.42–2.65 Å
Sr ×1 at 0.6395 0.3361 0.5610; neighbours 8 O at 2.58–2.65 Å
Sr ×1 at 0.8422 0.9001 0.9480; neighbours 9 O at 2.44–2.73 Å
Sr ×1 at 0.1614 0.1017 0.0498; neighbours 9 O at 2.45–2.74 Å
Sr ×1 at 0.3381 0.1458 0.4482; neighbours 9 O at 2.44–2.97 Å
Sr ×1 at 0.9051 0.2174 0.3056; neighbours 9 O at 2.43–3.01 Å
Sr ×1 at 0.4065 0.9712 0.8039; neighbours 9 O at 2.45–2.78 Å
Sr ×1 at 0.5961 0.0304 0.1938; neighbours 9 O at 2.46–2.79 Å
Sr ×1 at 0.0929 0.7828 0.6955; neighbours 9 O at 2.45–3.04 Å
Sr ×1 at 0.6613 0.8549 0.5523; neighbours 9 O at 2.45–3.01 Å
Sr ×1 at 0.9154 0.7391 0.2913; neighbours 8 O at 2.42–2.67 Å
Sr ×1 at 0.3609 0.6634 0.4379; neighbours 8 O at 2.58–2.65 Å
Sr ×1 at 0.1632 0.6029 0.0463; neighbours 9 O at 2.44–3.04 Å
V ×1 at 0.6262 0.1856 0.8758; neighbours 6 O at 1.85–2.02 Å
V ×1 at 0.1272 0.4351 0.3694; neighbours 5 O at 1.78–1.92 Å
V ×1 at 0.8721 0.0612 0.6272; neighbours 6 O at 1.83–2.02 Å
V ×1 at 0.3743 0.3125 0.1244; neighbours 6 O at 1.83–2.03 Å
V ×1 at 0.3760 0.8146 0.1228; neighbours 6 O at 1.83–2.02 Å
V ×1 at 0.6243 0.6871 0.8765; neighbours 6 O at 1.89–2.02 Å
V ×1 at 0.1284 0.9392 0.3727; neighbours 6 O at 1.93–2.01 Å
V ×1 at 0.8731 0.5668 0.6295; neighbours 5 O at 1.78–2.00 Å
O ×1 at 0.7516 0.3676 0.7471; neighbours 2 V at 1.89–2.00 Å, 4 Sr at 2.59–2.74 Å
O ×1 at 0.4956 0.4971 0.0043; neighbours 2 V at 1.89–1.96 Å, 4 Sr at 2.59–2.65 Å
O ×1 at 0.1128 0.5122 0.6776; neighbours 1 V at 1.85 Å, 5 Sr at 2.58–3.04 Å
O ×1 at 0.3863 0.2269 0.7934; neighbours 1 V at 2.02 Å, 5 Sr at 2.42–2.72 Å
O ×1 at 0.8668 0.1476 0.9534; neighbours 1 V at 1.99 Å, 5 Sr at 2.45–2.72 Å
O ×1 at 0.8828 0.4845 0.3250; neighbours 1 V at 1.86 Å, 5 Sr at 2.61–3.04 Å
O ×1 at 0.7504 0.1182 0.7486; neighbours 2 V at 1.83–1.97 Å, 4 Sr at 2.60–2.62 Å
O ×1 at 0.6155 0.2807 0.2070; neighbours 1 V at 2.03 Å, 5 Sr at 2.43–2.79 Å
O ×1 at 0.3232 0.4103 0.4660; neighbours 1 V at 1.87 Å, 5 Sr at 2.59–2.97 Å
O ×1 at 0.2428 0.3791 0.2506; neighbours 2 V at 1.78–1.97 Å, 4 Sr at 2.65–2.71 Å
O ×1 at 0.1372 0.3574 0.0407; neighbours 1 V at 2.01 Å, 5 Sr at 2.44–2.80 Å
O ×1 at 0.5034 0.2523 0.9984; neighbours 2 V at 1.91 Å, 4 Sr at 2.57–2.64 Å
O ×1 at 0.5059 0.0059 0.9944; neighbours 2 V at 1.85–1.97 Å, 4 Sr at 2.62–2.64 Å
O ×1 at 0.6327 0.1014 0.5433; neighbours 1 V at 2.02 Å, 5 Sr at 2.44–2.74 Å
O ×1 at 0.9945 0.2543 0.5032; neighbours 2 V at 1.91–1.97 Å, 4 Sr at 2.60–2.70 Å
O ×1 at 0.1154 0.0186 0.7041; neighbours 1 V at 2.00 Å, 5 Sr at 2.45–2.73 Å
O ×1 at 0.2567 0.1350 0.2451; neighbours 2 V at 1.83–2.00 Å, 4 Sr at 2.58–2.66 Å
O ×1 at 0.7469 0.8708 0.7516; neighbours 2 V at 1.89–1.95 Å, 4 Sr at 2.58–2.65 Å
O ×1 at 0.6163 0.7754 0.2047; neighbours 1 V at 2.02 Å, 5 Sr at 2.42–2.71 Å
O ×1 at 0.2592 0.8817 0.2430; neighbours 2 V at 1.88–1.93 Å, 4 Sr at 2.61–2.63 Å
O ×1 at 0.4932 0.7511 0.0058; neighbours 2 V at 1.83–1.97 Å, 4 Sr at 2.60–2.66 Å
O ×1 at 0.8586 0.6428 0.9614; neighbours 1 V at 2.00 Å, 5 Sr at 2.44–2.81 Å
O ×1 at 0.3823 0.7191 0.7963; neighbours 1 V at 2.02 Å, 5 Sr at 2.45–2.78 Å
O ×1 at 0.9981 0.0012 0.5019; neighbours 2 V at 1.89–1.96 Å, 4 Sr at 2.59 Å
O ×1 at 0.3669 0.8977 0.4553; neighbours 1 V at 2.01 Å, 5 Sr at 2.45–2.76 Å
O ×1 at 0.8885 0.9808 0.2947; neighbours 1 V at 1.99 Å, 5 Sr at 2.46–2.74 Å
O ×1 at 0.7535 0.6173 0.7515; neighbours 2 V at 1.78–1.97 Å, 4 Sr at 2.64–2.74 Å
O ×1 at 0.1359 0.8557 0.0442; neighbours 1 V at 1.99 Å, 5 Sr at 2.44–2.74 Å
O ×1 at 0.6748 0.5859 0.5365; neighbours 1 V at 1.86 Å, 5 Sr at 2.60–3.01 Å
O ×1 at 0.2434 0.6264 0.2574; neighbours 2 V at 1.92–1.97 Å, 4 Sr at 2.58–2.74 Å
O ×1 at 0.0050 0.7415 0.4970; neighbours 2 V at 1.87–2.00 Å, 4 Sr at 2.59–2.74 Å
Volume 736.8 Å³ per formula unit, formation energy -3824 kcal/mol

Sr2YVO6
Space group Fm-3m (No. 225), 40 atoms in the conventional cell
Cell: a = 8.085 Å
Sr ×8 at 0.2500 0.7500 0.2500; neighbours 12 O at 2.86 Å
Y ×4 at 0.0000 0.0000 0.0000; neighbours 6 O at 2.18 Å
V ×4 at 0.0000 0.5000 0.0000; neighbours 6 O at 1.86 Å
O ×24 at 0.2307 0.0000 0.5000; neighbours 1 V at 1.86 Å, 1 Y at 2.18 Å, 4 Sr at 2.86 Å
Volume 132.1 Å³ per formula unit, formation energy -728 kcal/mol
Same arrangement of atoms: Ba2EuBiO6, K2NaInI6, Rb2AgEuCl6, Sr2CoNbO6

Sr2Y2V2O7
Space group Ima2 (No. 46), 52 atoms in the conventional cell
Cell: a = 24.086 Å, b = 5.446 Å, c = 5.411 Å
Sr ×8 at 0.8577 0.4884 0.0232; neighbours 9 O at 2.57–2.98 Å
Y ×4 at 0.0000 0.0000 0.5326; neighbours 8 O at 2.41–2.43 Å
Y ×4 at 0.7500 0.9595 0.9837; neighbours 5 O at 2.14–3.18 Å
V ×8 at 0.9449 0.5002 0.5321; neighbours 5 O at 1.92–2.62 Å, 1 V at 2.65 Å
O ×4 at 0.7500 0.5630 0.0711; neighbours 3 Y at 2.21–3.18 Å, 2 Sr at 2.64 Å
O ×8 at 0.9394 0.2508 0.2817; neighbours 2 V at 1.92 Å, 2 Y at 2.41 Å, 2 Sr at 2.70–2.74 Å
O ×8 at 0.9381 0.7498 0.7824; neighbours 2 V at 1.93 Å, 2 Y at 2.43 Å, 2 Sr at 2.73–2.78 Å
O ×8 at 0.8362 0.0274 0.0469; neighbours 1 Y at 2.14 Å, 4 Sr at 2.57–2.98 Å, 1 V at 2.62 Å
Volume 177.5 Å³ per formula unit, formation energy -907 kcal/mol